Reactions of solids, 0 K (computed, machine-learned potential)

3 MgO + 2 YF3 → 3 MgF2 + Y2O3
Formation energies (kcal/mol): MgO -144.3; YF3 -414.5; MgF2 -269.4; Y2O3 -459.8.
ΔE = 3×(-269.4) + 1×(-459.8) − 3×(-144.3) − 2×(-414.5) ≈ -6 ± 5 kcal/mol

2 Ag3N + Sc2Te3 → 3 Ag2Te + 2 ScN
Formation energies (kcal/mol): Ag3N 76.2; Sc2Te3 -165.0; Ag2Te -7.9; ScN -98.5.
ΔE = 3×(-7.9) + 2×(-98.5) − 2×(76.2) − 1×(-165.0) ≈ -208 ± 10 kcal/mol

GaBr3 + GdN → GaN + GdBr3
Formation energies (kcal/mol): GaBr3 -89.24; GdN -80.63; GaN -31.52; GdBr3 -193.76.
ΔE = 1×(-31.52) + 1×(-193.76) − 1×(-89.24) − 1×(-80.63) ≈ -55 ± 5 kcal/mol

MgF2 + CaS → MgS + CaF2
Formation energies (kcal/mol): MgF2 -269.4; CaS -113.6; MgS -80.5; CaF2 -294.6.
ΔE = 1×(-80.5) + 1×(-294.6) − 1×(-269.4) − 1×(-113.6) ≈ 8 ± 3 kcal/mol

2 BeSe + HfCl4 → 2 BeCl2 + HfSe2
Formation energies (kcal/mol): BeSe -48.6; HfCl4 -239.8; BeCl2 -119.7; HfSe2 -106.2.
ΔE = 2×(-119.7) + 1×(-106.2) − 2×(-48.6) − 1×(-239.8) ≈ -9 ± 6 kcal/mol

3 K2Se + 2 AlF3 → 6 KF + Al2Se3
Formation energies (kcal/mol): K2Se -88.6; AlF3 -362.1; KF -135.8; Al2Se3 -121.5.
ΔE = 6×(-135.8) + 1×(-121.5) − 3×(-88.6) − 2×(-362.1) ≈ 54 ± 12 kcal/mol

Be3N2 + 2 AlCl3 → 3 BeCl2 + 2 AlN
Formation energies (kcal/mol): Be3N2 -144; AlCl3 -170; BeCl2 -120; AlN -75.
ΔE = 3×(-120) + 2×(-75) − 1×(-144) − 2×(-170) = -26 ± 10 kcal/mol

2 Li3N + 3 ZnSe → 3 Li2Se + Zn3N2
Formation energies (kcal/mol): Li3N -40.1; ZnSe -42.6; Li2Se -100.5; Zn3N2 -5.5.
ΔE = 3×(-100.5) + 1×(-5.5) − 2×(-40.1) − 3×(-42.6) ≈ -99 ± 11 kcal/mol

BeSe + ZnO → BeO + ZnSe
Formation energies (kcal/mol): BeSe -49; ZnO -84; BeO -146; ZnSe -43.
ΔE = 1×(-146) + 1×(-43) − 1×(-49) − 1×(-84) = -56 ± 3 kcal/mol

3 Ag2Se + 2 ScN → 2 Ag3N + Sc2Se3
Formation energies (kcal/mol): Ag2Se -9.9; ScN -98.5; Ag3N 76.2; Sc2Se3 -227.1.
ΔE = 2×(76.2) + 1×(-227.1) − 3×(-9.9) − 2×(-98.5) ≈ 152 ± 10 kcal/mol